Crystal structures (computed, machine-learned potential, ±0.03 eV per atom)

### Li4MnFe5O12
Space group C2 (No. 5), 44 atoms in the conventional cell
Cell: a = 5.072 Å, b = 8.728 Å, c = 9.966 Å, β = 93.26 °
Li ×4 at 0.8608 0.7403 0.2426
Li ×4 at 0.3746 0.5889 0.2483
Mn ×2 at 0.0000 0.9876 0.5000
Fe ×2 at 0.0000 0.8779 0.0000
Fe ×2 at 0.0000 0.3255 0.5000
Fe ×2 at 0.0000 0.6547 0.5000
Fe ×2 at 0.0000 0.2165 0.0000
Fe ×2 at 0.0000 0.5491 0.0000
O ×4 at 0.8606 0.8302 0.6038
O ×4 at 0.8347 0.7098 0.8862
O ×4 at 0.8240 0.3722 0.8988
O ×4 at 0.6591 0.5622 0.1043
O ×4 at 0.8559 0.1526 0.6067
O ×4 at 0.8241 0.4927 0.6036
Volume 220.2 Å³ per formula unit, formation energy -39.64 eV per formula unit

---

### Li3Mn4Fe2O12
Space group P-1 (No. 2), 42 atoms in the conventional cell
Cell: a = 5.811 Å, b = 5.841 Å, c = 14.123 Å, α = 88.78 °, β = 89.76 °, γ = 60.20 °
Li ×2 at 0.6597 0.6847 0.2948
Li ×2 at 0.9844 0.0082 0.3718
Li ×2 at 0.6668 0.6547 0.0384
Mn ×2 at 0.3204 0.3508 0.3336
Mn ×2 at 0.6595 0.1716 0.1673
Mn ×2 at 0.1600 0.6732 0.1662
Mn ×1 at 0.0000 0.0000 0.0000
Mn ×1 at 0.0000 0.5000 0.5000
Fe ×2 at 0.8411 0.8260 0.8329
Fe ×1 at 0.5000 0.0000 0.5000
Fe ×1 at 0.5000 0.5000 0.5000
O ×2 at 0.8662 0.8302 0.0812
O ×2 at 0.8412 0.2923 0.0830
O ×2 at 0.4740 0.0543 0.2522
O ×2 at 0.4526 0.5178 0.2512
O ×2 at 0.3312 0.3521 0.0977
O ×2 at 0.7043 0.1515 0.9138
O ×2 at 0.0241 0.5014 0.2460
O ×2 at 0.9897 0.9923 0.2357
O ×2 at 0.8348 0.7970 0.5820
O ×2 at 0.8340 0.3606 0.5810
O ×2 at 0.3793 0.8035 0.5863
O ×2 at 0.6787 0.6658 0.4294
Volume 207.9 Å³ per formula unit, formation energy -42.02 eV per formula unit

---

### Li2Mn5Fe2O12
Space group Cc (No. 9), 84 atoms in the conventional cell
Cell: a = 8.249 Å, b = 8.247 Å, c = 13.375 Å, β = 107.88 °
Li ×4 at 0.8351 0.8704 0.9132
Li ×4 at 0.5038 0.1317 0.7552
Mn ×4 at 0.5034 0.9954 0.0032
Mn ×4 at 0.4144 0.7509 0.8317
Mn ×4 at 0.1652 0.0004 0.8336
Mn ×4 at 0.8321 0.9996 0.6616
Mn ×4 at 0.5839 0.7547 0.6649
Fe ×4 at 0.7464 0.2461 0.0002
Fe ×4 at 0.1639 0.8703 0.5831
O ×4 at 0.2448 0.9883 0.0031
O ×4 at 0.4923 0.7620 0.9993
O ×4 at 0.6869 0.2658 0.8441
O ×4 at 0.4083 0.9869 0.8482
O ×4 at 0.9196 0.0156 0.8151
O ×4 at 0.6434 0.7355 0.8182
O ×4 at 0.3475 0.7377 0.6625
O ×4 at 0.0692 0.9947 0.6670
O ×4 at 0.6021 0.0114 0.6551
O ×4 at 0.3153 0.2718 0.6629
O ×4 at 0.7644 0.9917 0.5148
O ×4 at 0.5137 0.7730 0.5124
Volume 216.5 Å³ per formula unit, formation energy -42.03 eV per formula unit